# Relaxed crystal structure (calculated, from a machine-learned potential, ±0.05 eV/atom)

HoPtSi
Space group Pnma (No. 62), 12 atoms in the conventional cell
Cell: a = 6.908 Å, b = 4.256 Å, c = 7.357 Å
Ho ×4 at 0.4969 0.2500 0.2981; neighbours 6 Pt at 2.94–3.15 Å, 6 Si at 2.94–3.13 Å, 6 Ho at 3.53–4.26 Å
Si ×4 at 0.8130 0.2500 0.5878; neighbours 4 Pt at 2.48–2.68 Å, 6 Ho at 2.94–3.13 Å
Pt ×4 at 0.2011 0.2500 0.5848; neighbours 4 Si at 2.48–2.68 Å, 6 Ho at 2.94–3.15 Å
Volume 54.1 Å³ per formula unit, formation energy −1.232 eV/atom